MgH2Sb2P2O10 polymorphs (calculated, machine-learned potential, ±7 meV/atom)

1) P1, 217.7 Å³ per formula unit, relative energy 21 meV/atom
   Mg: 5 O at 1.96–2.06 Å
   Sb: 4 O at 2.00–2.29 Å, 0 to 1 P at 2.87 Å
   P: 4 O at 1.48–1.60 Å, 0 to 1 Sb at 2.87 Å
   H: 1 O at 0.97 Å
   O: 0 to 1 H at 0.97 Å, 0 to 1 Mg at 1.96–2.06 Å, 0 to 2 Sb at 2.00–2.29 Å, 0 to 1 P at 1.48–1.60 Å
2) P1, 213.6 Å³ per formula unit, relative energy 0 meV/atom
   Mg: 5 O at 1.96–2.16 Å
   Sb: 4 to 5 O at 1.98–2.39 Å
   P: 4 O at 1.50–1.59 Å
   H: 1 O at 0.97 Å
   O: 0 to 1 H at 0.97 Å, 0 to 1 Mg at 1.96–2.16 Å, 0 to 2 Sb at 1.98–2.39 Å, 0 to 1 P at 1.50–1.59 Å
3) P1, 229.0 Å³ per formula unit, relative energy 40 meV/atom
   Mg: 5 O at 1.94–2.15 Å
   Sb: 3 to 4 O at 1.93–2.20 Å
   P: 4 O at 1.51–1.59 Å
   H: 1 O at 0.97 Å
   O: 0 to 1 H at 0.97 Å, 0 to 1 Sb at 1.93–2.20 Å, 0 to 1 P at 1.51–1.59 Å, 0 to 1 Mg at 1.94–2.15 Å

MgH4C4S4O12F12 polymorphs

1) P1, 498.6 Å³ per formula unit, energy above the lowest 0 meV/atom
   Mg: 4 O at 1.89–2.07 Å, 1 F at 2.17 Å
   H: 1 O at 0.96–1.00 Å
   C: 3 F at 1.31–1.36 Å, 1 S at 1.84–1.89 Å
   S: 2 to 3 O at 1.41–1.64 Å, 1 C at 1.84–1.89 Å
   O: 0 to 1 H at 0.96–1.00 Å, 0 to 1 S at 1.41–1.64 Å, 0 to 1 Mg at 1.89–2.07 Å
   F: 1 C at 1.31–1.36 Å, 0 to 1 Mg at 2.17 Å

2) P1, 495.0 Å³ per formula unit, energy above the lowest 13 meV/atom
   Mg: 1 F at 1.84 Å, 4 O at 2.04–2.10 Å
   H: 1 O at 0.98–1.06 Å
   C: 2 to 3 F at 1.29–1.33 Å, 0 to 1 S at 1.83 Å
   S: 3 O at 1.41–1.66 Å, 0 to 1 C at 1.83 Å
   O: 0 to 1 H at 0.98–1.06 Å, 1 S at 1.41–1.66 Å, 0 to 1 Mg at 2.04–2.10 Å
   F: 0 to 1 C at 1.29–1.33 Å, 0 to 1 Mg at 1.84 Å

3) P1, 484.3 Å³ per formula unit, energy above the lowest 21 meV/atom
   Mg: 1 F at 1.92 Å, 2 O at 1.99 Å
   H: 0 to 1 F at 0.97 Å, 0 to 1 O at 0.98–1.01 Å
   C: 2 to 3 F at 1.31–1.38 Å, 1 S at 1.81–1.84 Å
   S: 3 O at 1.41–1.56 Å, 1 C at 1.81–1.84 Å
   O: 1 S at 1.41–1.56 Å, 0 to 1 Mg at 1.99 Å, 0 to 1 H at 0.98–1.01 Å
   F: 0 to 1 C at 1.31–1.38 Å, 0 to 1 H at 0.97 Å, 0 to 1 Mg at 1.92 Å